# Na3GaNbSi2PO12 polymorphs (calculated, machine-learned potential, ±7 meV/atom)

A) Cc, 242.1 Å³ per formula unit, relative energy 4 meV/atom
   Na: 6 to 8 O at 2.31–2.99 Å
   Nb: 6 O at 1.91–2.10 Å
   Ga: 6 O at 1.84–2.14 Å
   Si: 4 O at 1.57–1.67 Å
   P: 4 O at 1.50–1.57 Å
   O: 0 to 1 P at 1.50–1.57 Å, 0 to 1 Ga at 1.84–2.14 Å, 1 to 3 Na at 2.31–2.99 Å, 0 to 1 Si at 1.57–1.67 Å, 0 to 1 Nb at 1.91–2.10 Å
B) Cc, 243.6 Å³ per formula unit, relative energy 0 meV/atom
   Na: 6 to 8 O at 2.27–3.04 Å
   Nb: 6 O at 1.86–2.15 Å
   Ga: 5 to 6 O at 1.82–2.30 Å
   Si: 4 O at 1.57–1.68 Å
   P: 4 O at 1.49–1.58 Å
   O: 0 to 1 Si at 1.57–1.68 Å, 0 to 1 Nb at 1.86–2.15 Å, 0 to 4 Na at 2.27–3.04 Å, 0 to 1 Ga at 1.82–2.30 Å, 0 to 1 P at 1.49–1.58 Å

---

# Na3GaTiSiP2O12 polymorphs

1) Cc, 233.3 Å³ per formula unit, relative energy 0 meV/atom
   Na: 6 to 8 O at 2.28–3.04 Å
   Ti: 6 O at 1.81–2.11 Å
   Ga: 6 O at 1.87–2.15 Å
   Si: 4 O at 1.59–1.67 Å
   P: 4 O at 1.50–1.56 Å
   O: 0 to 1 P at 1.50–1.56 Å, 0 to 1 Ga at 1.87–2.15 Å, 0 to 3 Na at 2.28–3.04 Å, 0 to 1 Si at 1.59–1.67 Å, 0 to 1 Ti at 1.81–2.11 Å
2) Cc, 234.8 Å³ per formula unit, relative energy 4 meV/atom
   Na: 6 to 8 O at 2.26–2.99 Å
   Ti: 6 O at 1.86–2.09 Å
   Ga: 6 O at 1.81–2.28 Å
   Si: 4 O at 1.59–1.65 Å
   P: 4 O at 1.52–1.55 Å
   O: 0 to 1 Si at 1.59–1.65 Å, 0 to 1 Ga at 1.81–2.28 Å, 1 to 3 Na at 2.26–2.99 Å, 0 to 1 P at 1.52–1.55 Å, 0 to 1 Ti at 1.86–2.09 Å

---

# Na3H5SiO6 polymorphs (±10 kJ/mol)

A) Pbca, 146.0 Å³ per formula unit, energy above the lowest 0.0 kJ/mol; a = 6.044 Å, b = 10.403 Å, c = 18.571 Å
   Na: 6 O at 2.23–3.05 Å
   Si: 4 O at 1.60–1.70 Å
   H: 1 O at 0.97–1.00 Å
   O: 0 to 1 Si at 1.60–1.70 Å, 1 to 4 Na at 2.23–3.05 Å, 0 to 2 H at 0.97–1.00 Å
B) Pbca, 145.7 Å³ per formula unit, energy above the lowest 0.9 kJ/mol; a = 9.946 Å, b = 11.308 Å, c = 10.364 Å
   Na: 5 to 6 O at 2.27–2.98 Å
   Si: 4 O at 1.61–1.68 Å
   H: 1 O at 0.98–1.00 Å
   O: 0 to 1 Si at 1.61–1.68 Å, 1 to 4 Na at 2.27–2.98 Å, 0 to 2 H at 0.98–1.00 Å

---

# Na3Hf polymorphs (±3 kJ/mol)

A) Pm-3m, 116.2 Å³ per formula unit, relative energy 121.5 kJ/mol; a = 4.879 Å
   Na (0.000, 0.500, 0.500): 8 Na at 3.45 Å, 4 Hf at 3.45 Å
   Hf (0.000, 0.000, 0.000): 12 Na at 3.45 Å
B) Cmcm, 121.3 Å³ per formula unit, relative energy 0.0 kJ/mol; a = 10.842 Å, b = 8.870 Å, c = 5.044 Å
   Na (0.500, 0.167, 0.750): 10 Na at 3.35–3.89 Å, 3 Hf at 3.45–3.55 Å
   Na (0.760, 0.371, 0.750): 4 Hf at 3.31–3.82 Å, 8 Na at 3.32–3.69 Å
   Hf (0.500, 0.433, 0.250): 2 Hf at 2.79 Å, 11 Na at 3.31–3.82 Å

---

# Na3Hf2Si2PO12 polymorphs (±13 kJ/mol)

1) Cc, 260.9 Å³ per formula unit, relative energy 9.0 kJ/mol; a = 15.608 Å, b = 9.048 Å, c = 9.096 Å, β = 125.6 °
   Na: 6 to 8 O at 2.36–3.04 Å
   Hf: 6 O at 1.96–2.19 Å
   Si: 4 O at 1.61–1.63 Å
   P: 4 O at 1.53 Å
   O: 0 to 1 P at 1.53 Å, 1 Hf at 1.96–2.19 Å, 1 to 3 Na at 2.36–3.04 Å, 0 to 1 Si at 1.61–1.63 Å

2) Cc, 261.4 Å³ per formula unit, relative energy 0.0 kJ/mol; a = 15.618 Å, b = 9.036 Å, c = 9.000 Å, β = 124.6 °
   Na: 6 to 8 O at 2.34–3.04 Å
   Hf: 6 O at 1.95–2.21 Å
   Si: 4 O at 1.61–1.64 Å
   P: 4 O at 1.52 Å
   O: 0 to 1 Si at 1.61–1.64 Å, 1 Hf at 1.95–2.21 Å, 1 to 3 Na at 2.34–3.04 Å, 0 to 1 P at 1.52 Å

---

# Na3HfTaGe3O12 polymorphs (±3 kcal/mol)

A) Cc, 277.5 Å³ per formula unit, energy above the lowest 0.0 kcal/mol
   Na: 6 to 7 O at 2.32–3.00 Å
   Hf: 6 O at 1.96–2.14 Å
   Ta: 6 O at 1.89–2.05 Å
   Ge: 4 O at 1.71–1.77 Å
   O: 1 Ge at 1.71–1.77 Å, 0 to 1 Hf at 1.96–2.14 Å, 0 to 3 Na at 2.32–3.00 Å, 0 to 1 Ta at 1.89–2.05 Å
B) Cc, 274.7 Å³ per formula unit, energy above the lowest 0.0 kcal/mol
   Na: 6 to 8 O at 2.31–3.02 Å
   Hf: 6 O at 1.96–2.15 Å
   Ta: 6 O at 1.89–2.07 Å
   Ge: 4 O at 1.71–1.78 Å
   O: 1 Ge at 1.71–1.78 Å, 0 to 1 Hf at 1.96–2.15 Å, 0 to 3 Na at 2.31–3.02 Å, 0 to 1 Ta at 1.89–2.07 Å